## RGa, R = La, Ce, Pr, Nd, Sm, Gd, Tb, Dy, Ho, Er, Tm and Lu, space group Cmcm (No. 63) (calculated, ±0.05 eV/atom)

compound  a (Å)  b (Å)   c (Å)  volume per formula unit (Å³)  R–Ga distance (Å)  energy of formation (eV/atom)
LaGa      4.514  11.548  4.214  54.9                          3.21               -0.662
CeGa      4.444  11.331  4.178  52.6                          3.16               -0.654
PrGa      4.424  11.234  4.175  51.9                          3.14               -0.685
NdGa      4.399  11.165  4.158  51.1                          3.13               -0.689
SmGa      4.337  11.058  4.140  49.6                          3.09               -0.704
GdGa      4.290  10.994  4.108  48.4                          3.06               -0.710
TbGa      4.285  10.880  4.076  47.5                          3.04               -0.720
DyGa      4.262  10.811  4.065  46.8                          3.03               -0.727
HoGa      4.249  10.743  4.047  46.2                          3.01               -0.731
ErGa      4.232  10.692  4.031  45.6                          3.00               -0.729
TmGa      4.225  10.645  4.017  45.2                          2.99               -0.717
LuGa      4.213  10.530  3.968  44.0                          2.97               -0.683

* * *

## QGa3, Q = Ce, Pr, Nd, Pm, Sm, Gd, Tb, Dy, Ho, Er and Tm, space group P6_3/mmc (No. 194) (±1.2 kcal/mol per atom)

compound  a (Å)  c (Å)  volume per formula unit (Å³)  Q–Ga distance (Å)  energy of formation (kcal/mol)
CeGa3     6.408  4.513  80.2                          3.08               -64
PrGa3     6.432  4.491  80.5                          3.08               -63
NdGa3     6.399  4.484  79.5                          3.07               -62
PmGa3     6.353  4.489  78.5                          3.05               -62
SmGa3     6.324  4.489  77.8                          3.04               -61
GdGa3     6.270  4.503  76.7                          3.03               -58
TbGa3     6.221  4.501  75.4                          3.01               -58
DyGa3     6.198  4.505  74.9                          3.00               -58
HoGa3     6.162  4.519  74.3                          2.99               -57
ErGa3     6.131  4.524  73.6                          2.98               -56
TmGa3     6.107  4.528  73.1                          2.97               -54